# Crystal structures (computed, from a machine-learned potential, ±0.05 eV per atom)

Na3ZnB5O10
Space group Pbca (No. 61), 152 atoms in the conventional cell
Cell: a = 7.858 Å, b = 12.072 Å, c = 17.983 Å
Na ×8; neighbours 7 O at 2.27–2.90 Å
Na ×8; neighbours 6 O at 2.29–3.02 Å
Na ×8; neighbours 7 O at 2.32–2.72 Å
Zn ×8; neighbours 4 O at 1.94–1.97 Å
B ×8; neighbours 3 O at 1.34–1.40 Å
B ×8; neighbours 3 O at 1.33–1.41 Å
B ×8; neighbours 4 O at 1.46 Å
B ×8; neighbours 3 O at 1.34–1.40 Å
B ×8; neighbours 3 O at 1.32–1.41 Å
O ×8; neighbours 1 B at 1.34 Å, 1 Zn at 1.96 Å, 2 Na at 2.34–2.37 Å
O ×8; neighbours 2 B at 1.38–1.46 Å, 2 Na at 2.43–2.61 Å
O ×8; neighbours 1 B at 1.34 Å, 1 Zn at 1.97 Å, 2 Na at 2.29–2.41 Å
O ×8; neighbours 1 B at 1.33 Å, 1 Zn at 1.94 Å, 1 Na at 2.27 Å
O ×8; neighbours 1 B at 1.32 Å, 1 Zn at 1.97 Å, 3 Na at 2.37–2.74 Å
O ×8; neighbours 2 B at 1.37–1.46 Å, 2 Na at 2.35–2.52 Å
O ×8; neighbours 2 B at 1.38–1.47 Å, 2 Na at 2.42–2.54 Å
O ×8; neighbours 2 B at 1.40 Å, 2 Na at 2.72–3.02 Å
O ×8; neighbours 2 B at 1.37–1.46 Å, 2 Na at 2.32–2.90 Å
O ×8; neighbours 2 B at 1.40 Å, 2 Na at 2.57–2.77 Å
Volume 213.2 Å³ per formula unit, formation energy -48.42 eV per formula unit

Zn2MnIrO6
Space group P2_1/c (No. 14), 20 atoms in the conventional cell
Cell: a = 5.070 Å, b = 5.130 Å, c = 8.981 Å, β = 124.13 °
Mn ×2; neighbours 6 O at 1.89–1.96 Å
Zn ×4; neighbours 4 O at 2.00–2.06 Å
Ir ×2; neighbours 6 O at 1.96–2.03 Å
O ×4; neighbours 1 Mn at 1.96 Å, 2 Zn at 2.01–2.06 Å, 1 Ir at 2.03 Å
O ×4; neighbours 1 Mn at 1.89 Å, 1 Ir at 1.99 Å, 1 Zn at 2.00 Å
O ×4; neighbours 1 Mn at 1.90 Å, 1 Ir at 1.96 Å, 1 Zn at 2.01 Å
Volume 96.7 Å³ per formula unit, formation energy -14.50 eV per formula unit

SrCoPrFeO6
Space group P1 (No. 1), 10 atoms in the conventional cell
Cell: a = 5.347 Å, b = 5.372 Å, c = 5.377 Å, α = 60.14 °, β = 60.61 °, γ = 89.98 °
Sr ×1; neighbours 12 O at 2.49–2.94 Å
Pr ×1; neighbours 12 O at 2.40–3.03 Å
Fe ×1; neighbours 6 O at 1.95–1.97 Å
Co ×1; neighbours 6 O at 1.88–1.89 Å
O ×1; neighbours 1 Co at 1.88 Å, 1 Fe at 1.96 Å, 2 Pr at 2.50–2.91 Å, 2 Sr at 2.50–2.93 Å
O ×1; neighbours 1 Co at 1.88 Å, 1 Fe at 1.95 Å, 2 Sr at 2.49–2.94 Å, 2 Pr at 2.52–2.88 Å
O ×1; neighbours 1 Co at 1.89 Å, 1 Fe at 1.96 Å, 2 Pr at 2.40–3.01 Å, 2 Sr at 2.60–2.82 Å
O ×1; neighbours 1 Co at 1.89 Å, 1 Fe at 1.97 Å, 2 Pr at 2.40–3.03 Å, 2 Sr at 2.61–2.80 Å
O ×1; neighbours 1 Co at 1.89 Å, 1 Fe at 1.97 Å, 2 Pr at 2.49–2.89 Å, 2 Sr at 2.68 Å
O ×1; neighbours 1 Co at 1.89 Å, 1 Fe at 1.96 Å, 2 Sr at 2.57–2.80 Å, 2 Pr at 2.67 Å
Volume 110.4 Å³ per formula unit, formation energy -23.94 eV per formula unit

Cu3Y2O6
Space group Cc (No. 9), 44 atoms in the conventional cell
Cell: a = 3.605 Å, b = 12.847 Å, c = 11.297 Å, β = 92.11 °
Y ×4; neighbours 7 O at 2.24–2.52 Å
Y ×4; neighbours 7 O at 2.24–2.36 Å
Cu ×4; neighbours 5 O at 1.88–2.24 Å
Cu ×4; neighbours 3 O at 1.84–1.93 Å
Cu ×4; neighbours 4 O at 1.93–2.08 Å
O ×4; neighbours 2 Cu at 1.88 Å, 2 Y at 2.25–2.34 Å
O ×4; neighbours 2 Cu at 2.01–2.04 Å, 3 Y at 2.31–2.52 Å
O ×4; neighbours 3 Cu at 1.87–2.24 Å, 2 Y at 2.35 Å
O ×4; neighbours 2 Cu at 1.96–2.15 Å, 2 Y at 2.24–2.30 Å
O ×4; neighbours 2 Cu at 1.93 Å, 2 Y at 2.27–2.29 Å
O ×4; neighbours 1 Cu at 1.84 Å, 3 Y at 2.24–2.31 Å
Volume 130.7 Å³ per formula unit, formation energy -23.31 eV per formula unit

Li2CdGa
Space group Pmm2 (No. 25), 4 atoms in the conventional cell
Cell: a = 2.889 Å, b = 4.588 Å, c = 5.069 Å
Li ×1; neighbours 4 Li at 2.83–2.89 Å, 4 Ga at 2.84 Å, 4 Cd at 2.89–2.94 Å
Li ×1; neighbours 4 Li at 2.83–2.89 Å, 4 Cd at 2.86 Å, 4 Ga at 2.88–2.95 Å
Cd ×1; neighbours 2 Ga at 2.83 Å, 8 Li at 2.86–2.94 Å, 2 Cd at 2.89 Å
Ga ×1; neighbours 2 Cd at 2.83 Å, 8 Li at 2.84–2.95 Å, 2 Ga at 2.89 Å
Volume 67.2 Å³ per formula unit, formation energy -0.96 eV per formula unit

MgH8N2F4
Space group P2_1/c (No. 14), 30 atoms in the conventional cell
Cell: a = 7.264 Å, b = 5.706 Å, c = 5.658 Å, β = 109.26 °
Mg ×2; neighbours 6 F at 1.98–2.02 Å
H ×4; neighbours 1 N at 1.03 Å
H ×4; neighbours 1 N at 1.03 Å
H ×4; neighbours 1 N at 1.03 Å
H ×4; neighbours 1 N at 1.03 Å
N ×4; neighbours 4 H at 1.03 Å
F ×4; neighbours 1 Mg at 1.98 Å
F ×4; neighbours 2 Mg at 2.01 Å
Volume 110.7 Å³ per formula unit, formation energy -22.66 eV per formula unit